Crystal structure (computed, ±0.03 eV per atom)

### Li10Cr5V3O16
Space group Cm (No. 8), 68 atoms in the conventional cell
Cell: a = 10.109 Å, b = 5.810 Å, c = 9.668 Å, β = 90.10 °
Li ×2; neighbours 4 O at 1.82–1.86 Å
Li ×2; neighbours 6 O at 2.08–2.15 Å
Li ×4; neighbours 6 O at 1.90–2.41 Å
Li ×2; neighbours 6 O at 1.88–2.30 Å
Li ×4; neighbours 6 O at 1.88–2.35 Å
Li ×2; neighbours 6 O at 2.09–2.17 Å
Li ×2; neighbours 6 O at 1.92–2.37 Å
Li ×2; neighbours 4 O at 1.82–1.85 Å
V ×4; neighbours 6 O at 2.02–2.11 Å, 1 V at 2.79 Å
V ×2; neighbours 6 O at 2.06–2.10 Å
Cr ×2; neighbours 6 O at 2.00–2.04 Å
Cr ×2; neighbours 6 O at 2.01–2.09 Å
Cr ×4; neighbours 6 O at 1.99–2.05 Å
Cr ×2; neighbours 6 O at 2.01–2.05 Å
O ×2; neighbours 4 Li at 1.86–2.35 Å, 3 Cr at 2.04–2.09 Å
O ×4; neighbours 3 Li at 1.91–2.09 Å, 2 Cr at 2.00–2.03 Å, 1 V at 2.07 Å
O ×4; neighbours 4 Li at 1.83–2.36 Å, 2 Cr at 2.02–2.05 Å, 1 V at 2.10 Å
O ×2; neighbours 3 Li at 1.98–2.00 Å, 1 Cr at 2.01 Å, 2 V at 2.02 Å
O ×2; neighbours 3 Li at 1.88–2.12 Å, 1 Cr at 2.01 Å, 2 V at 2.03 Å
O ×4; neighbours 4 Li at 1.85–2.41 Å, 2 Cr at 2.04 Å, 1 V at 2.10 Å
O ×2; neighbours 3 Li at 1.95–2.10 Å, 3 Cr at 2.01–2.05 Å
O ×4; neighbours 3 Li at 1.88–2.08 Å, 2 Cr at 1.99–2.02 Å, 1 V at 2.06 Å
O ×2; neighbours 2 Cr at 1.99 Å, 3 Li at 2.00 Å, 1 V at 2.06 Å
O ×2; neighbours 4 Li at 1.83–2.28 Å, 1 Cr at 2.01 Å, 2 V at 2.11 Å
O ×2; neighbours 4 Li at 1.82–2.30 Å, 2 Cr at 2.00 Å, 1 V at 2.08 Å
O ×2; neighbours 4 Li at 1.82–2.37 Å, 1 Cr at 2.00 Å, 2 V at 2.06 Å
Volume 283.9 Å³ per formula unit, formation energy -77.37 eV per formula unit